# Crystal structures of ZnVP2O7 (computed, ±1.7 kcal/mol)

1) P-1, 121.5 Å³ per formula unit, relative energy 1.5 kcal/mol; a = 5.541 Å, b = 6.420 Å, c = 7.287 Å, α = 81.7 °, β = 87.2 °, γ = 71.3 °
   V: 6 O at 2.09–2.20 Å
   Zn: 5 O at 1.99–2.15 Å
   P: 4 O at 1.49–1.60 Å
   O: 1 to 2 P at 1.49–1.60 Å, 0 to 1 Zn at 1.99–2.15 Å, 0 to 2 V at 2.09–2.20 Å
2) P-1, 119.6 Å³ per formula unit, relative energy 8.6 kcal/mol; a = 6.370 Å, b = 6.473 Å, c = 6.553 Å, α = 81.3 °, β = 64.4 °, γ = 80.2 °
   V: 6 O at 2.02–2.36 Å
   Zn: 5 O at 2.02–2.24 Å
   P: 4 O at 1.48–1.61 Å
   O: 1 to 2 P at 1.48–1.61 Å, 0 to 2 V at 2.02–2.36 Å, 0 to 2 Zn at 2.02–2.24 Å
3) P2_1/c, 121.8 Å³ per formula unit, relative energy 0.0 kcal/mol; a = 7.003 Å, b = 8.400 Å, c = 9.007 Å, β = 113.2 °
   V: 6 O at 2.10–2.21 Å
   Zn: 5 O at 1.95–2.09 Å
   P: 4 O at 1.49–1.60 Å
   O: 1 to 2 P at 1.49–1.60 Å, 0 to 1 Zn at 1.95–2.09 Å, 0 to 2 V at 2.10–2.21 Å